Relaxed crystal structures (calculated, machine-learned potential, ±5 kJ/mol per atom)

Nd
Space group Fm-3m (No. 225), 4 atoms in the conventional cell
Cell: a = 5.082 Å
Nd ×4 at 0.0000 0.0000 0.0000
Volume 32.8 Å³ per formula unit, formation energy 1 kJ/mol
Same arrangement of atoms: Ga, Ti, Cu, Mg

Nd2Ni17
Space group P6_3/mmc (No. 194), 38 atoms in the conventional cell
Cell: a = 8.307 Å, c = 8.028 Å
Nd ×2 at 0.0000 0.0000 0.7500
Nd ×2 at 0.3333 0.6667 0.7500
Ni ×6 at 0.0000 0.5000 0.0000
Ni ×12 at 0.1664 0.3328 0.9800
Ni ×12 at 0.6258 0.9542 0.2500
Ni ×4 at 0.3333 0.6667 0.3966
Volume 239.9 Å³ per formula unit, formation energy -306 kJ/mol
Same arrangement of atoms: Dy2Co17, Eu2Ni17, Ho2Co17, Th2Ni17

NdNi2
Space group Fd-3m (No. 227), 24 atoms in the conventional cell, origin choice 2
Cell: a = 7.245 Å
Nd ×8 at 0.6250 0.1250 0.6250
Ni ×16 at 0.2500 0.2500 0.5000
Volume 47.5 Å³ per formula unit, formation energy -106 kJ/mol
Same arrangement of atoms: PrFe2, NdIr2, HfCr2, NpAl2

NdNi5
Space group P6/mmm (No. 191), 6 atoms in the conventional cell
Cell: a = 4.922 Å, c = 3.949 Å
Nd ×1 at 0.0000 0.0000 0.0000
Ni ×3 at 0.0000 0.5000 0.5000
Ni ×2 at 0.3333 0.6667 0.0000
Volume 82.9 Å³ per formula unit, formation energy -166 kJ/mol
Same arrangement of atoms: NdCo5, CeCo5, ThFe5, ThNi5

Relaxed crystal structures (±0.05 eV/atom)

Nd4Ni
Space group P-1 (No. 2), 10 atoms in the conventional cell
Cell: a = 6.464 Å, b = 7.055 Å, c = 7.163 Å, α = 67.37 °, β = 71.27 °, γ = 83.38 °
Nd ×2 at 0.2538 0.6067 0.6063
Nd ×2 at 0.1553 0.1718 0.0557
Nd ×2 at 0.2430 0.1459 0.5184
Nd ×2 at 0.6912 0.3312 0.9131
Ni ×2 at 0.5204 0.0692 0.7745
Volume 142.8 Å³ per formula unit, formation energy -0.092 eV/atom

Nd7Ni3
Space group P6_3mc (No. 186), 20 atoms in the conventional cell
Cell: a = 9.825 Å, c = 6.236 Å
Nd ×2 at 0.3333 0.6667 0.4576
Nd ×6 at 0.1255 0.2510 0.2487
Nd ×6 at 0.5397 0.0793 0.4418
Ni ×6 at 0.8111 0.6222 0.1880
Volume 260.6 Å³ per formula unit, formation energy -0.216 eV/atom

NdNi3
Space group R-3m (No. 166), 36 atoms in the conventional cell
Cell: a = 4.996 Å, c = 24.607 Å
Nd ×6 at 0.0000 0.0000 0.8611
Nd ×3 at 0.3333 0.6667 0.6667
Ni ×18 at 0.9993 0.4997 0.9188
Ni ×6 at 0.0000 0.0000 0.6673
Ni ×3 at 0.6667 0.3333 0.8333
Volume 59.1 Å³ per formula unit, formation energy -0.353 eV/atom

Ni2NdO4
Space group C2/m (No. 12), 28 atoms in the conventional cell
Cell: a = 11.177 Å, b = 5.914 Å, c = 5.510 Å, β = 94.48 °
Nd ×2 at 0.5000 0.5000 0.0000
Nd ×2 at 0.0000 0.5000 0.5000
Ni ×4 at 0.8068 0.5000 0.8913
Ni ×4 at 0.6991 0.5000 0.4131
O ×8 at 0.6102 0.2411 0.2583
O ×4 at 0.8345 0.5000 0.2170
O ×4 at 0.6524 0.5000 0.7399
Volume 90.8 Å³ per formula unit, formation energy -1.839 eV/atom

NiNd2O4
Space group P4_2/ncm (No. 138), 28 atoms in the conventional cell, origin choice 2
Cell: a = 5.475 Å, c = 11.975 Å
Nd ×8 at 0.4855 0.4855 0.8633
Ni ×4 at 0.5000 0.5000 0.5000
O ×4 at 0.7500 0.7500 0.4717
O ×8 at 0.5507 0.5507 0.6796
O ×4 at 0.2500 0.7500 0.5000
Volume 89.7 Å³ per formula unit, formation energy -2.992 eV/atom

NiNd2O4
Space group Cmce (No. 64), 28 atoms in the conventional cell
Cell: a = 5.334 Å, b = 11.995 Å, c = 5.595 Å
Nd ×8 at 0.5000 0.6369 0.4832
Ni ×4 at 0.0000 0.0000 0.0000
O ×8 at 0.7500 0.9798 0.2500
O ×8 at 0.5000 0.6795 0.0697
Volume 89.5 Å³ per formula unit, formation energy -2.991 eV/atom